# Mixtures of solids and their lowest-energy products at 0 K (computed, machine-learned potential)

Pr2O3 + Mo: no products of lower energy found
2 PbTe + Zr → 2 Pb + ZrTe2   -162 ± 18 kJ/mol
MnO2 + Yb2O3: no products of lower energy found
XeF4 + EuF2 → EuF3 + XeF3   -348 ± 6 kJ/mol


# Relaxed crystal structures (±3 kJ/mol per atom)

### PrW5O15
Space group Pm (No. 6), 21 atoms in the conventional cell
Cell: a = 7.366 Å, b = 3.796 Å, c = 10.205 Å, β = 92.99 °
Pr ×1; neighbours 8 O at 2.35–2.71 Å
W ×1; neighbours 6 O at 1.87–2.05 Å
W ×1; neighbours 6 O at 1.89–2.00 Å
W ×1; neighbours 6 O at 1.78–2.11 Å
W ×1; neighbours 6 O at 1.84–2.00 Å
W ×1; neighbours 6 O at 1.77–2.12 Å
O ×1; neighbours 2 W at 1.90 Å
O ×1; neighbours 2 W at 2.00–2.11 Å, 2 Pr at 2.61 Å
O ×1; neighbours 2 W at 1.92 Å, 1 Pr at 2.48 Å
O ×1; neighbours 2 W at 1.82–1.95 Å
O ×1; neighbours 2 W at 1.89 Å
O ×1; neighbours 2 W at 2.02–2.12 Å, 2 Pr at 2.71 Å
O ×1; neighbours 2 W at 1.92 Å, 1 Pr at 2.48 Å
O ×1; neighbours 2 W at 2.01–2.09 Å, 2 Pr at 2.35 Å
O ×1; neighbours 2 W at 1.84–1.89 Å
O ×1; neighbours 2 W at 1.90 Å
O ×1; neighbours 2 W at 1.77–2.00 Å
O ×1; neighbours 2 W at 1.78–2.05 Å
O ×1; neighbours 2 W at 1.87–1.92 Å
O ×1; neighbours 2 W at 1.82–2.00 Å
O ×1; neighbours 2 W at 1.90 Å
Volume 284.9 Å³ per formula unit, formation energy -4713 kJ/mol

---

### PrW2O6
Space group Pmn2_1 (No. 31), 18 atoms in the conventional cell
Cell: a = 7.743 Å, b = 5.468 Å, c = 5.446 Å
Pr ×2; neighbours 12 O at 2.47–3.13 Å
W ×4; neighbours 6 O at 1.94 Å
O ×2; neighbours 2 W at 1.96 Å, 2 Pr at 2.47–2.98 Å
O ×4; neighbours 2 W at 1.95 Å, 2 Pr at 2.49–3.13 Å
O ×4; neighbours 2 W at 1.96 Å, 2 Pr at 2.65–2.69 Å
O ×2; neighbours 2 W at 1.94 Å, 2 Pr at 2.57–2.92 Å
Volume 115.3 Å³ per formula unit, formation energy -2185 kJ/mol

---

### ZnPrW2O6
Space group Pmn2_1 (No. 31), 20 atoms in the conventional cell
Cell: a = 7.750 Å, b = 5.525 Å, c = 5.409 Å
Pr ×2; neighbours 9 O at 2.35–3.27 Å
Zn ×2; neighbours 4 O at 2.02–2.16 Å
W ×4; neighbours 6 O at 1.98–2.10 Å
O ×2; neighbours 2 W at 2.05 Å, 1 Zn at 2.16 Å, 2 Pr at 2.35–3.27 Å
O ×4; neighbours 2 W at 1.98 Å, 1 Pr at 2.36 Å
O ×4; neighbours 2 W at 2.07–2.10 Å, 1 Zn at 2.10 Å, 2 Pr at 2.70–2.72 Å
O ×2; neighbours 1 Zn at 2.02 Å, 2 W at 2.10 Å, 1 Pr at 2.37 Å
Volume 115.8 Å³ per formula unit, formation energy -2022 kJ/mol

---

### Pr2Y2O5
Space group Pmm2 (No. 25), 9 atoms in the conventional cell
Cell: a = 3.927 Å, b = 3.975 Å, c = 11.017 Å
Pr ×1; neighbours 6 O at 2.19–2.75 Å
Pr ×1; neighbours 4 O at 2.20–2.24 Å
Y ×1; neighbours 8 O at 2.34–2.45 Å
Y ×1; neighbours 2 O at 2.15 Å
O ×1; neighbours 2 Pr at 2.19 Å, 2 Y at 2.45 Å
O ×1; neighbours 2 Pr at 2.24 Å, 2 Y at 2.38 Å
O ×1; neighbours 2 Y at 2.15 Å, 2 Pr at 2.75 Å
O ×1; neighbours 2 Pr at 2.29 Å, 2 Y at 2.34 Å
O ×1; neighbours 2 Pr at 2.20 Å, 2 Y at 2.44 Å
Volume 172.0 Å³ per formula unit, formation energy -2847 kJ/mol

---

### YbPrO2
Space group R-3m (No. 166), 12 atoms in the conventional cell
Cell: a = 3.425 Å, c = 17.306 Å
Yb ×3; neighbours 6 O at 2.38 Å
Pr ×3; neighbours 6 O at 2.52 Å
O ×6; neighbours 3 Yb at 2.38 Å, 3 Pr at 2.52 Å
Volume 58.6 Å³ per formula unit, formation energy -1188 kJ/mol

---

### YbPrO2
Space group I4_1/amd (No. 141), 16 atoms in the conventional cell
Cell: a = 4.907 Å, c = 9.825 Å
Yb ×4; neighbours 6 O at 2.40–2.45 Å
Pr ×4; neighbours 6 O at 2.45–2.52 Å
O ×8; neighbours 3 Yb at 2.40–2.45 Å, 3 Pr at 2.45–2.52 Å
Volume 59.1 Å³ per formula unit, formation energy -1178 kJ/mol


# Median bond lengths in relaxed crystals

| bond | neighbours | average length, median (Å) | average length, middle 80% (Å) | crystals | example |
| --- | --- | --- | --- | --- | --- |
| Pr–O | 4 | 2.46 | 2.22–2.80 | 5 | Pr2BiO2 |
| Pr–O | 5 | 2.25 | 2.12–2.47 | 6 | Cs2PrO3 |
| Pr–O | 6 | 2.29 | 2.18–2.40 | 219 | Ba2CePrO6 |
| Pr–O | 7 | 2.42 | 2.32–2.47 | 38 | Pr6O11 |
| Pr–O | 8 | 2.45 | 2.38–2.51 | 189 | PrI3O10 |
| Pr–O | 9 | 2.52 | 2.49–2.57 | 33 | RbPrH8S2O12 |
| Pr–O | 10 | 2.58 | 2.54–2.63 | 11 | PrH20N5S4O16 |
| Pr–O | 12 | 2.81 | 2.60–2.86 | 112 | PrEuNbVO6 |